CsMg6BO7 polymorphs (computed, ±10 kJ/mol)

1) P1, 191.4 Å³ per formula unit, energy above the lowest 133.0 kJ/mol; a = 5.520 Å, b = 5.588 Å, c = 6.287 Å, α = 98.1 °, β = 94.4 °, γ = 90.7 °
   Cs: 11 O at 2.74–4.05 Å
   Mg: 4 O at 1.90–2.41 Å
   B: 2 O at 1.40–1.44 Å
   O: 0 to 1 B at 1.40–1.44 Å, 2 to 4 Mg at 1.90–2.41 Å, 1 to 2 Cs at 2.74–4.05 Å
2) Cm, 211.7 Å³ per formula unit, energy above the lowest 0.0 kJ/mol; a = 5.874 Å, b = 5.987 Å, c = 12.048 Å, β = 91.8 °
   Cs: 5 O at 2.75–3.95 Å
   Mg: 3 to 6 O at 1.92–2.27 Å
   B: 3 O at 1.32–1.56 Å
   O: 1 to 6 Mg at 1.92–2.27 Å, 0 to 2 Cs at 2.75–3.95 Å, 0 to 1 B at 1.32–1.56 Å
3) Cm, 206.5 Å³ per formula unit, energy above the lowest 203.2 kJ/mol; a = 5.845 Å, b = 5.812 Å, c = 12.159 Å, β = 90.5 °
   Cs: 5 O at 2.78–3.56 Å
   Mg: 3 to 6 O at 1.89–2.48 Å
   B: 3 O at 1.38 Å
   O: 3 to 6 Mg at 1.89–2.48 Å, 0 to 2 Cs at 2.78–3.56 Å, 0 to 1 B at 1.38 Å

---

CsMg6BO8 polymorphs (±2 kcal/mol)

1) P1, 213.4 Å³ per formula unit, relative energy 0.0 kcal/mol; a = 4.074 Å, b = 4.074 Å, c = 12.898 Å, α = 87.5 °, β = 86.0 °, γ = 89.9 °
   Cs: 9 O at 2.90–3.94 Å
   Mg: 5 to 6 O at 1.99–2.50 Å
   B: 2 O at 1.25–1.27 Å
   O: 0 to 6 Mg at 1.99–2.50 Å, 0 to 4 Cs at 2.90–3.94 Å, 0 to 1 B at 1.25–1.27 Å

2) P1, 211.7 Å³ per formula unit, relative energy 40.1 kcal/mol; a = 5.243 Å, b = 5.992 Å, c = 6.774 Å, α = 88.1 °, β = 89.5 °, γ = 84.5 °
   Cs: 12 O at 2.63–3.92 Å
   Mg: 4 O at 1.88–2.22 Å
   B: 3 O at 1.36–1.45 Å
   O: 0 to 1 B at 1.36–1.45 Å, 2 to 4 Mg at 1.88–2.22 Å, 1 to 2 Cs at 2.63–3.92 Å

---

CsMg6Bi polymorphs (±5 kJ/mol)

1) Amm2, 240.1 Å³ per formula unit, relative energy 0.0 kJ/mol; a = 6.838 Å, b = 5.176 Å, c = 13.569 Å
   Cs (0.500, 0.500, 0.064): 2 Bi at 3.83 Å, 18 Mg at 3.83–4.57 Å, 2 Cs at 5.18 Å
   Mg (0.000, 0.500, 0.192): 8 Mg at 3.09–3.24 Å, 1 Bi at 3.45 Å, 2 Cs at 3.83 Å
   Mg (0.721, 0.500, 0.371): 5 Mg at 3.03–3.24 Å, 2 Bi at 3.34 Å, 3 Cs at 3.98–4.44 Å
   Mg (0.737, 0.000, 0.249): 6 Mg at 3.07–3.25 Å, 1 Bi at 3.12 Å, 3 Cs at 3.96–4.57 Å
   Mg (0.000, 0.000, 0.064): 6 Mg at 3.09–3.24 Å, 2 Bi at 3.10 Å, 4 Cs at 4.29 Å
   Bi (0.000, 0.000, 0.438): 9 Mg at 3.10–3.45 Å, 2 Cs at 3.83 Å

2) Amm2, 284.4 Å³ per formula unit, relative energy 17.1 kJ/mol; a = 5.084 Å, b = 6.171 Å, c = 18.131 Å
   Cs (0.000, 0.500, 0.708): 2 Bi at 3.91 Å, 8 Mg at 4.12–4.28 Å, 2 Cs at 5.08 Å
   Mg (0.000, 0.752, 0.928): 8 Mg at 3.05–3.28 Å, 1 Bi at 3.09 Å, 1 Cs at 4.28 Å
   Mg (0.500, 0.261, 0.542): 6 Mg at 2.95–3.28 Å, 2 Bi at 3.07 Å, 2 Cs at 4.21 Å
   Mg (0.500, 0.500, 0.887): 8 Mg at 3.07–3.24 Å, 2 Cs at 4.12 Å
   Mg (0.500, 0.000, 0.890): 8 Mg at 3.05–3.13 Å
   Bi (0.000, 0.000, 0.575): 6 Mg at 3.07–3.09 Å, 2 Cs at 3.91 Å

---

CsMg6BiO8 polymorphs (±2 kcal/mol)

a) Amm2, 205.5 Å³ per formula unit, relative energy 0.0 kcal/mol
   Cs: 8 O at 3.06–3.69 Å
   Mg: 5 to 6 O at 1.94–2.27 Å
   Bi: 5 O at 2.13–2.39 Å
   O: 1 to 6 Mg at 1.94–2.27 Å, 0 to 2 Cs at 3.06–3.69 Å, 0 to 2 Bi at 2.13–2.39 Å
b) P1, 244.4 Å³ per formula unit, relative energy 66.5 kcal/mol
   Cs: 10 O at 2.83–3.97 Å
   Mg: 4 O at 1.88–2.17 Å
   Bi: 3 O at 2.03–2.11 Å
   O: 2 to 4 Mg at 1.88–2.17 Å, 0 to 1 Bi at 2.03–2.11 Å, 0 to 2 Cs at 2.83–3.97 Å

---

CsMg6C polymorphs (±5 kJ/mol)

A) C2, 225.5 Å³ per formula unit, energy above the lowest 0.0 kJ/mol; a = 5.794 Å, b = 23.906 Å, c = 3.441 Å, β = 108.8 °
   Cs (0.000, 0.783, 0.000): 6 Cs at 3.44–5.79 Å, 8 Mg at 3.96–4.80 Å
   Mg (0.738, 0.539, 0.873): 1 C at 2.31 Å, 10 Mg at 2.88–3.44 Å
   Mg (0.258, 0.940, 0.375): 2 C at 2.22–2.26 Å, 7 Mg at 2.66–3.44 Å, 2 Cs at 4.09–4.80 Å
   Mg (0.000, 0.634, 0.500): 8 Mg at 2.95–3.44 Å, 2 Cs at 3.96 Å
   Mg (0.500, 0.657, 0.500): 6 Mg at 2.95–3.44 Å, 2 Cs at 4.15 Å
   C (0.500, 0.964, 0.000): 6 Mg at 2.22–2.31 Å

B) Amm2, 203.4 Å³ per formula unit, energy above the lowest 7.7 kJ/mol; a = 3.411 Å, b = 8.247 Å, c = 14.459 Å
   Cs (0.000, 0.500, 0.337): 14 Mg at 3.38–4.80 Å, 2 Cs at 3.41 Å, 2 C at 3.88 Å
   Mg (0.000, 0.666, 0.124): 2 C at 2.22 Å, 7 Mg at 2.74–3.41 Å, 3 Cs at 3.38–4.80 Å
   Mg (0.000, 0.000, 0.293): 8 Mg at 3.32–3.41 Å, 2 Cs at 4.17 Å
   Mg (0.500, 0.167, 0.465): 1 C at 2.34 Å, 8 Mg at 2.75–3.41 Å, 2 Cs at 3.73 Å
   Mg (0.500, 0.000, 0.096): 10 Mg at 3.26–3.41 Å, 2 Cs at 4.11 Å
   C (0.500, 0.500, 0.096): 6 Mg at 2.22–2.34 Å, 2 Cs at 3.88 Å

---

CsMg6CO8 polymorphs (±7 meV/atom)

a) P1, 207.6 Å³ per formula unit, energy above the lowest 0 meV/atom; a = 4.087 Å, b = 4.088 Å, c = 12.426 Å, α = 90.5 °, β = 90.1 °, γ = 90.0 °
   Cs: 7 O at 2.96–3.39 Å
   Mg: 5 to 6 O at 2.01–2.38 Å
   C: 2 O at 1.23–1.25 Å
   O: 0 to 6 Mg at 2.01–2.38 Å, 0 to 4 Cs at 2.96–3.39 Å, 0 to 1 C at 1.23–1.25 Å

b) P1, 204.3 Å³ per formula unit, energy above the lowest 198 meV/atom; a = 4.093 Å, b = 4.094 Å, c = 12.193 Å, α = 90.3 °, β = 90.0 °, γ = 90.1 °
   Cs: 5 O at 2.76–3.51 Å
   Mg: 5 to 6 O at 1.89–2.39 Å
   C: 3 O at 1.38 Å
   O: 0 to 1 C at 1.38 Å, 3 to 6 Mg at 1.89–2.39 Å, 0 to 2 Cs at 2.76–3.51 Å